# Mg14CoBiO16 polymorphs (computed, from a machine-learned potential, ±7 meV/atom)

a) Pmmm, 316.3 Å³ per formula unit, relative energy 2 meV/atom
   Mg: 6 O at 1.97–2.32 Å
   Co: 6 O at 2.05–2.27 Å
   Bi: 6 O at 2.15–2.30 Å
   O: 4 to 6 Mg at 1.97–2.32 Å, 0 to 2 Co at 2.05–2.27 Å, 0 to 2 Bi at 2.15–2.30 Å
b) P4/mmm, 315.9 Å³ per formula unit, relative energy 0 meV/atom
   Mg: 6 O at 2.00–2.29 Å
   Co: 6 O at 2.15–2.23 Å
   Bi: 6 O at 2.15–2.28 Å
   O: 4 to 6 Mg at 2.00–2.29 Å, 0 to 2 Co at 2.15–2.23 Å, 0 to 2 Bi at 2.15–2.28 Å